Crystal structures of SrCuLaRuO6 (computed, ±1.5 kcal/mol)

A) P1, 120.6 Å³ per formula unit, relative energy 3.2 kcal/mol; a = 5.502 Å, b = 5.523 Å, c = 31.842 Å, α = 85.3 °, β = 85.5 °, γ = 61.2 °
   Sr: 11 to 12 O at 2.44–3.25 Å
   La: 12 O at 2.37–3.40 Å
   Cu: 6 O at 1.89–2.22 Å
   Ru: 6 O at 1.88–2.02 Å
   O: 0 to 2 Ru at 1.88–2.02 Å, 0 to 2 Cu at 1.89–2.22 Å, 0 to 4 Sr at 2.44–3.25 Å, 0 to 4 La at 2.37–3.40 Å
B) P1, 121.7 Å³ per formula unit, relative energy 0.0 kcal/mol; a = 5.630 Å, b = 5.673 Å, c = 7.642 Å, α = 89.7 °, β = 89.8 °, γ = 85.7 °
   Sr: 12 O at 2.46–3.34 Å
   La: 10 to 12 O at 2.40–3.27 Å
   Cu: 6 O at 1.96–2.30 Å
   Ru: 6 O at 1.93–1.96 Å
   O: 1 Ru at 1.93–1.96 Å, 1 Cu at 1.96–2.30 Å, 1 to 2 La at 2.40–3.27 Å, 2 Sr at 2.46–3.34 Å